J4N2Se3, J = La, Ce, Pr and Nd, space group C2/c (No. 15) (calculated, ±3 kJ/mol per atom)

{"compound": "La4N2Se3", "a (Å)": "13.293", "b (Å)": "10.313", "c (Å)": "6.548", "β (°)": "90.3", "J–N distance (Å)": "2.36", "energy of formation (kJ/mol)": "-1760"}
{"compound": "Ce4N2Se3", "a (Å)": "13.098", "b (Å)": "10.153", "c (Å)": "6.469", "β (°)": "90.1", "J–N distance (Å)": "2.32", "energy of formation (kJ/mol)": "-1771"}
{"compound": "Pr4N2Se3", "a (Å)": "12.995", "b (Å)": "10.077", "c (Å)": "6.429", "β (°)": "90.0", "J–N distance (Å)": "2.31", "energy of formation (kJ/mol)": "-1749"}
{"compound": "Nd4N2Se3", "a (Å)": "12.925", "b (Å)": "10.022", "c (Å)": "6.384", "β (°)": "90.1", "J–N distance (Å)": "2.29", "energy of formation (kJ/mol)": "-1749"}

---

Polymorphs of NSe2O6 (±7 meV/atom)

A) P2_12_12_1, 136.9 Å³ per formula unit, relative energy 99 meV/atom; a = 5.095 Å, b = 6.380 Å, c = 16.853 Å
   Se: 3 O at 1.63–1.89 Å
   N: 1 O at 1.08 Å
   O: 0 to 1 N at 1.08 Å, 0 to 2 Se at 1.63–1.89 Å
B) P1, 137.7 Å³ per formula unit, relative energy 0 meV/atom; a = 4.264 Å, b = 6.016 Å, c = 21.466 Å, α = 90.0 °, β = 90.0 °, γ = 90.5 °
   Se: 4 O at 1.58–1.78 Å
   N: 1 N at 1.10 Å
   O: 1 to 2 Se at 1.58–1.78 Å
C) P2_12_12_1, 141.5 Å³ per formula unit, relative energy 630 meV/atom; a = 4.572 Å, b = 6.181 Å, c = 20.026 Å
   Se: 3 to 4 O at 1.58–1.88 Å
   O: 0 to 1 O at 1.45 Å, 1 to 2 Se at 1.58–1.88 Å
D) P1, 151.9 Å³ per formula unit, relative energy 559 meV/atom; a = 4.286 Å, b = 6.169 Å, c = 22.984 Å, α = 90.2 °, β = 90.0 °, γ = 90.0 °
   Se: 4 O at 1.58–1.78 Å
   O: 1 to 2 Se at 1.58–1.78 Å

---

Polymorphs of Fe4N2Se3 (±1.4 kcal/mol)

1) C2/m, 128.9 Å³ per formula unit, relative energy 0.0 kcal/mol; a = 11.476 Å, b = 3.752 Å, c = 7.946 Å, β = 131.1 °
   Fe (0.847, 0.000, 0.058): 3 N at 1.89 Å, 3 Se at 2.48–2.88 Å, 2 Fe at 2.57 Å
   Fe (0.930, 0.500, 0.652): 1 N at 1.83 Å, 5 Se at 2.48–2.62 Å
   Se (0.000, 0.000, 0.500): 6 Fe at 2.62–2.70 Å
   Se (0.168, 0.000, 0.267): 5 Fe at 2.48–2.88 Å
   N (0.134, 0.500, 0.911): 4 Fe at 1.83–1.89 Å
2) Pnma, 124.9 Å³ per formula unit, relative energy 11.2 kcal/mol; a = 5.860 Å, b = 10.159 Å, c = 8.392 Å
   Fe (0.062, 0.750, 0.366): 2 N at 1.96 Å, 1 Fe at 2.56 Å, 5 Se at 2.60–2.95 Å
   Fe (0.247, 0.750, 0.922): 2 N at 1.77 Å, 2 Se at 2.34–2.40 Å, 1 Fe at 2.56 Å
   Fe (0.193, 0.964, 0.564): 2 N at 1.84 Å, 4 Se at 2.48–2.56 Å, 1 Fe at 2.60 Å
   Se (0.352, 0.750, 0.653): 5 Fe at 2.34–2.95 Å
   Se (0.062, 0.061, 0.824): 5 Fe at 2.48–2.95 Å
   N (0.075, 0.121, 0.489): 4 Fe at 1.77–1.96 Å
3) Pnnm, 134.4 Å³ per formula unit, relative energy 27.4 kcal/mol; a = 6.393 Å, b = 12.631 Å, c = 3.330 Å
   Fe (0.690, 0.438, 0.500): 2 N at 1.88–1.95 Å, 4 Se at 2.63–2.71 Å
   Fe (0.809, 0.143, 0.500): 2 N at 1.90 Å, 4 Se at 2.49–2.67 Å
   Se (0.500, 0.000, 0.500): 6 Fe at 2.67–2.71 Å
   Se (0.836, 0.777, 0.500): 5 Fe at 2.49–2.63 Å
   N (0.612, 0.582, 0.500): 4 Fe at 1.88–1.95 Å